# Crystal structures (computed, from a machine-learned potential, ±1.2 kcal/mol per atom)

### MgEu2Se4
Space group Pnma (No. 62), 28 atoms in the conventional cell
Cell: a = 14.155 Å, b = 8.285 Å, c = 6.838 Å
Eu ×4 at 0.5000 0.0000 0.5000; neighbours 6 Se at 2.86–2.91 Å
Eu ×4 at 0.7320 0.7500 0.9912; neighbours 6 Se at 2.87–2.94 Å
Mg ×4 at 0.5957 0.2500 0.9143; neighbours 4 Se at 2.51–2.59 Å
Se ×8 at 0.6711 0.0097 0.7345; neighbours 1 Mg at 2.57 Å, 3 Eu at 2.91–2.94 Å
Se ×4 at 0.5701 0.7500 0.2443; neighbours 1 Mg at 2.59 Å, 3 Eu at 2.87–2.89 Å
Se ×4 at 0.5903 0.2500 0.2804; neighbours 1 Mg at 2.51 Å, 3 Eu at 2.86–2.90 Å
Volume 200.5 Å³ per formula unit, formation energy -269 kcal/mol

### Mg5Eu3Si5
Space group Pnma (No. 62), 52 atoms in the conventional cell
Cell: a = 14.238 Å, b = 4.454 Å, c = 18.138 Å
Eu ×4 at 0.4119 0.2500 0.1527; neighbours 7 Si at 3.24–3.36 Å, 8 Mg at 3.59–3.73 Å, 5 Eu at 3.99–4.45 Å
Eu ×4 at 0.2086 0.2500 0.9841; neighbours 8 Si at 3.23–3.72 Å, 8 Mg at 3.43–4.00 Å, 4 Eu at 3.91–4.45 Å
Eu ×4 at 0.1359 0.2500 0.1919; neighbours 6 Si at 3.11–3.19 Å, 6 Mg at 3.24–3.30 Å, 5 Eu at 3.91–4.45 Å
Mg ×4 at 0.4467 0.2500 0.9567; neighbours 4 Si at 2.68–2.75 Å, 4 Mg at 3.12–3.14 Å, 4 Eu at 3.43–3.60 Å
Mg ×4 at 0.1646 0.2500 0.3716; neighbours 4 Si at 2.71–2.78 Å, 4 Mg at 3.14–3.22 Å, 4 Eu at 3.28–3.63 Å
Mg ×4 at 0.9780 0.2500 0.0608; neighbours 4 Si at 2.66–2.76 Å, 4 Mg at 3.20–3.23 Å, 4 Eu at 3.27–3.57 Å
Mg ×4 at 0.0351 0.2500 0.8109; neighbours 4 Si at 2.74–2.76 Å, 3 Mg at 2.91–3.23 Å, 5 Eu at 3.30–4.00 Å
Mg ×4 at 0.2334 0.2500 0.7716; neighbours 4 Si at 2.73–2.83 Å, 3 Mg at 2.91–3.22 Å, 5 Eu at 3.24–3.87 Å
Si ×4 at 0.1337 0.2500 0.5190; neighbours 1 Si at 2.39 Å, 4 Mg at 2.70–2.75 Å, 4 Eu at 3.23–3.36 Å
Si ×4 at 0.3516 0.2500 0.3268; neighbours 6 Mg at 2.72–2.78 Å, 3 Eu at 3.27–3.72 Å
Si ×4 at 0.7466 0.2500 0.8838; neighbours 2 Si at 2.39–2.42 Å, 1 Mg at 2.83 Å, 6 Eu at 3.11–3.33 Å
Si ×4 at 0.4185 0.2500 0.8105; neighbours 5 Mg at 2.68–2.76 Å, 4 Eu at 3.19–3.35 Å
Si ×4 at 0.9085 0.2500 0.9249; neighbours 1 Si at 2.42 Å, 4 Mg at 2.66–2.76 Å, 4 Eu at 3.14–3.23 Å
Volume 287.6 Å³ per formula unit, formation energy -130 kcal/mol

# Crystal structure (±0.05 eV/atom)

### MgEu2Sn
Space group Fm-3m (No. 225), 16 atoms in the conventional cell
Cell: a = 7.895 Å
Eu ×8 at 0.2500 0.7500 0.7500; neighbours 4 Mg at 3.42 Å, 4 Sn at 3.42 Å, 6 Eu at 3.95 Å
Mg ×4 at 0.0000 0.0000 0.5000; neighbours 8 Eu at 3.42 Å
Sn ×4 at 0.5000 0.5000 0.0000; neighbours 8 Eu at 3.42 Å
Volume 123.0 Å³ per formula unit, formation energy -0.511 eV/atom